Relaxed crystal structures (calculated, ±5 kJ/mol per atom)

### Sr7CaMnTi7O24
Space group R3m (No. 160), 120 atoms in the conventional cell
Cell: a = 10.947 Å, c = 13.430 Å
Sr ×9 at 0.1671 0.3343 0.5862; neighbours 12 O at 2.68–2.80 Å
Sr ×9 at 0.3354 0.1677 0.4183; neighbours 12 O at 2.70–2.79 Å
Sr ×3 at 0.0000 0.0000 0.2503; neighbours 12 O at 2.71–2.76 Å
Ca ×3 at 0.0000 0.0000 0.7601; neighbours 12 O at 2.59–2.88 Å
Ti ×9 at 0.8335 0.1665 0.1698; neighbours 6 O at 1.89–2.00 Å
Ti ×9 at 0.6659 0.8330 0.3378; neighbours 6 O at 1.88–1.99 Å
Ti ×3 at 0.0000 0.0000 0.5055; neighbours 6 O at 1.88–2.01 Å
Mn ×3 at 0.0000 0.0000 0.0007; neighbours 6 O at 1.89–1.92 Å
O ×9 at 0.8377 0.9189 0.9150; neighbours 1 Mn at 1.92 Å, 1 Ti at 1.94 Å, 1 Ca at 2.59 Å, 3 Sr at 2.73–2.79 Å
O ×18 at 0.0007 0.7528 0.7482; neighbours 2 Ti at 1.89–1.97 Å, 3 Sr at 2.69–2.79 Å, 1 Ca at 2.71 Å
O ×9 at 0.1672 0.0836 0.5806; neighbours 2 Ti at 1.88–1.98 Å, 3 Sr at 2.70–2.75 Å, 1 Ca at 2.88 Å
O ×9 at 0.4978 0.7489 0.7471; neighbours 1 Mn at 1.89 Å, 1 Ti at 2.00 Å, 4 Sr at 2.68–2.76 Å
O ×18 at 0.6662 0.5845 0.5812; neighbours 2 Ti at 1.89–1.99 Å, 4 Sr at 2.70–2.78 Å
O ×9 at 0.8327 0.9163 0.4139; neighbours 2 Ti at 1.88–2.01 Å, 4 Sr at 2.71–2.80 Å
Volume 464.6 Å³ per formula unit, formation energy -12940 kJ/mol

### Hg2CN2Cl2
Space group P2_1/c (No. 14), 28 atoms in the conventional cell
Cell: a = 8.071 Å, b = 8.973 Å, c = 7.854 Å, β = 106.23 °
Hg ×2 at 0.0000 0.5000 0.0000; neighbours 6 Cl at 2.35–3.00 Å
Hg ×4 at 0.6147 0.8196 0.7324; neighbours 2 N at 2.05–2.07 Å, 4 Cl at 3.03–3.08 Å
Hg ×2 at 0.0000 0.0000 0.0000; neighbours 2 N at 2.07 Å, 4 Cl at 2.94–3.03 Å
C ×4 at 0.3662 0.5891 0.5758; neighbours 2 N at 1.20–1.26 Å
N ×4 at 0.2655 0.4901 0.6004; neighbours 1 C at 1.26 Å, 2 Hg at 2.07 Å
N ×4 at 0.4686 0.6756 0.5472; neighbours 1 C at 1.20 Å, 1 Hg at 2.05 Å
Cl ×4 at 0.9870 0.7521 0.7520; neighbours 5 Hg at 2.94–3.03 Å
Cl ×4 at 0.6980 0.9820 0.4241; neighbours 4 Hg at 2.35–3.08 Å
Volume 136.5 Å³ per formula unit, formation energy -39 kJ/mol

### Cu4As2O9
Space group P-1 (No. 2), 30 atoms in the conventional cell
Cell: a = 6.396 Å, b = 7.633 Å, c = 8.220 Å, α = 98.82 °, β = 112.35 °, γ = 98.27 °
Cu ×2 at 0.6222 0.3893 0.7470; neighbours 5 O at 1.90–2.30 Å
Cu ×2 at 0.1451 0.8795 0.0844; neighbours 6 O at 1.91–2.46 Å
Cu ×2 at 0.3483 0.8409 0.5507; neighbours 4 O at 1.93–1.95 Å
Cu ×2 at 0.0951 0.3540 0.7325; neighbours 5 O at 1.91–2.47 Å
As ×2 at 0.1315 0.2309 0.3531; neighbours 4 O at 1.66–1.70 Å
As ×2 at 0.5005 0.2875 0.0873; neighbours 4 O at 1.67–1.72 Å
O ×2 at 0.5018 0.8855 0.8104; neighbours 1 As at 1.67 Å, 2 Cu at 1.93–2.44 Å
O ×2 at 0.3733 0.1747 0.4900; neighbours 1 As at 1.69 Å, 2 Cu at 1.95–2.30 Å
O ×2 at 0.2313 0.3086 0.9717; neighbours 1 As at 1.67 Å, 2 Cu at 1.93–2.46 Å
O ×2 at 0.6246 0.4872 0.2505; neighbours 1 As at 1.72 Å, 2 Cu at 1.96 Å
O ×2 at 0.6566 0.2788 0.9624; neighbours 1 As at 1.68 Å, 2 Cu at 1.97–2.03 Å
O ×2 at 0.0057 0.9299 0.8429; neighbours 1 As at 1.70 Å, 2 Cu at 1.97–2.00 Å
O ×2 at 0.8037 0.2235 0.7097; neighbours 4 Cu at 1.90–1.93 Å
O ×2 at 0.0336 0.7694 0.5286; neighbours 1 As at 1.69 Å, 2 Cu at 1.94–2.00 Å
O ×2 at 0.1745 0.4387 0.3163; neighbours 1 As at 1.66 Å, 2 Cu at 1.98–2.47 Å
Volume 178.8 Å³ per formula unit, formation energy -1676 kJ/mol

### P3BrCl14
Space group I4/m (No. 87), 36 atoms in the conventional cell
Cell: a = 8.638 Å, c = 12.068 Å
P ×4 at 0.5000 0.0000 0.7500; neighbours 4 Cl at 1.94 Å
P ×2 at 0.5000 0.5000 0.5000; neighbours 6 Cl at 2.12–2.14 Å
Br ×2 at 0.5000 0.5000 0.0000
Cl ×4 at 0.0000 0.0000 0.8240; neighbours 1 P at 2.12 Å
Cl ×16 at 0.5475 0.1777 0.8427; neighbours 1 P at 1.94 Å
Cl ×8 at 0.7773 0.8908 0.0000; neighbours 1 P at 2.14 Å
Volume 450.2 Å³ per formula unit, formation energy -1279 kJ/mol

### Na9ScMo6O24
Space group R-3 (No. 148), 240 atoms in the conventional cell
Cell: a = 14.901 Å, c = 19.076 Å
Na ×18 at 0.1212 0.6908 0.4214; neighbours 7 O at 2.31–3.04 Å
Na ×18 at 0.4527 0.3532 0.2818; neighbours 6 O at 2.31–2.72 Å
Na ×18 at 0.1093 0.6892 0.2184; neighbours 6 O at 2.31–3.03 Å
Sc ×6 at 0.3333 0.6667 0.4104; neighbours 6 O at 2.08 Å
Mo ×18 at 0.3345 0.8629 0.3027; neighbours 4 O at 1.74–1.80 Å
Mo ×18 at 0.2040 0.1792 0.1431; neighbours 4 O at 1.74–1.81 Å
O ×18 at 0.4676 0.9147 0.2950; neighbours 1 Mo at 1.74 Å, 3 Na at 2.38–3.04 Å
O ×18 at 0.2758 0.8377 0.2194; neighbours 1 Mo at 1.76 Å, 3 Na at 2.31–2.71 Å
O ×18 at 0.3053 0.9517 0.3435; neighbours 1 Mo at 1.77 Å, 3 Na at 2.39–2.47 Å
O ×18 at 0.2737 0.7426 0.3506; neighbours 1 Mo at 1.80 Å, 1 Sc at 2.09 Å, 1 Na at 2.41 Å
O ×18 at 0.1317 0.2418 0.1421; neighbours 1 Mo at 1.74 Å, 3 Na at 2.36–3.03 Å
O ×18 at 0.8787 0.4726 0.3915; neighbours 1 Mo at 1.75 Å, 2 Na at 2.31–2.39 Å
O ×18 at 0.3283 0.2707 0.1746; neighbours 1 Mo at 1.77 Å, 3 Na at 2.35–2.62 Å
O ×18 at 0.4712 0.7340 0.8662; neighbours 1 Mo at 1.81 Å, 1 Sc at 2.08 Å, 1 Na at 2.31 Å
Volume 611.4 Å³ per formula unit, formation energy -8731 kJ/mol

### Ca5Sn3
Space group I4/mcm (No. 140), 32 atoms in the conventional cell
Cell: a = 8.089 Å, c = 15.362 Å
Ca ×16 at 0.6758 0.1758 0.1424; neighbours 5 Sn at 3.16–3.41 Å, 11 Ca at 3.70–4.38 Å
Ca ×4 at 0.0000 0.0000 0.5000; neighbours 6 Sn at 3.20–3.84 Å, 8 Ca at 3.70 Å
Sn ×8 at 0.6249 0.1249 0.5000; neighbours 1 Sn at 2.86 Å, 8 Ca at 3.16–3.30 Å
Sn ×4 at 0.5000 0.5000 0.2500; neighbours 10 Ca at 3.41–3.84 Å
Volume 251.3 Å³ per formula unit, formation energy -543 kJ/mol

### Dy2Ni7Sn3
Space group Cmce (No. 64), 96 atoms in the conventional cell
Cell: a = 8.525 Å, b = 23.508 Å, c = 7.508 Å
Dy ×8 at 0.2078 0.0000 0.0000; neighbours 8 Ni at 2.85–3.42 Å, 6 Sn at 3.15–3.28 Å, 3 Dy at 3.54–3.82 Å
Dy ×8 at 0.0000 0.3066 0.9275; neighbours 12 Ni at 2.92–3.52 Å, 7 Sn at 3.24–3.76 Å, 2 Dy at 4.60 Å
Ni ×8 at 0.0000 0.3355 0.3102; neighbours 7 Ni at 2.40–2.84 Å, 3 Sn at 2.52–2.54 Å, 2 Dy at 2.95–3.46 Å
Ni ×16 at 0.7369 0.1158 0.9081; neighbours 5 Ni at 2.38–2.84 Å, 4 Sn at 2.55–2.98 Å, 2 Dy at 2.85–2.99 Å
Ni ×16 at 0.1499 0.1977 0.0776; neighbours 4 Ni at 2.50–2.62 Å, 3 Sn at 2.52–2.65 Å, 3 Dy at 2.92–3.07 Å
Ni ×8 at 0.5000 0.3993 0.9409; neighbours 6 Ni at 2.40–2.62 Å, 3 Sn at 2.57–2.78 Å, 3 Dy at 2.99–3.52 Å
Ni ×8 at 0.5000 0.0473 0.1389; neighbours 2 Ni at 2.59–3.05 Å, 4 Sn at 2.60–2.68 Å, 5 Dy at 2.92–3.47 Å
Sn ×8 at 0.7500 0.2180 0.7500; neighbours 8 Ni at 2.52–2.68 Å, 4 Dy at 3.26 Å
Sn ×8 at 0.0000 0.0612 0.7099; neighbours 8 Ni at 2.54–2.98 Å, 5 Dy at 3.15–3.76 Å
Sn ×8 at 0.2500 0.3937 0.7500; neighbours 8 Ni at 2.57–2.68 Å, 4 Dy at 3.15–3.24 Å
Volume 188.1 Å³ per formula unit, formation energy -591 kJ/mol

### NaSrWSbO6
Space group F-43m (No. 216), 40 atoms in the conventional cell
Cell: a = 8.256 Å
Na ×4 at 0.7500 0.2500 0.7500; neighbours 12 O at 2.92 Å
Sr ×4 at 0.7500 0.2500 0.2500; neighbours 12 O at 2.92 Å
Sb ×4 at 0.0000 0.5000 0.0000; neighbours 6 O at 2.22 Å
W ×4 at 0.0000 0.0000 0.0000; neighbours 6 O at 1.91 Å
O ×24 at 0.7687 0.0000 0.0000; neighbours 1 W at 1.91 Å, 1 Sb at 2.22 Å, 2 Sr at 2.92 Å, 2 Na at 2.92 Å
Volume 140.7 Å³ per formula unit, formation energy -2048 kJ/mol

---

Relaxed crystal structures (±0.05 eV/atom)

DyCuPb
Space group P6_3mc (No. 186), 6 atoms in the conventional cell
Cell: a = 4.531 Å, c = 7.279 Å
Dy ×2 at 0.0000 0.0000 0.4990
Cu ×2 at 0.6667 0.3333 0.3168
Pb ×2 at 0.3333 0.6667 0.2273
Volume 64.7 Å³ per formula unit, formation energy −0.579 eV/atom
Same arrangement of atoms: DyAuGe, TbPdSb, CeAgSn, CeAuPb

ReSe2
Space group P-6m2 (No. 187), 12 atoms in the conventional cell
Cell: a = 3.398 Å, c = 24.586 Å
Re ×1 at 0.0000 0.0000 0.5000
Re ×1 at 0.6667 0.3333 0.0000
Re ×2 at 0.0000 0.0000 0.2505
Se ×2 at 0.6667 0.3333 0.4366
Se ×2 at 0.3333 0.6667 0.1869
Se ×2 at 0.3333 0.6667 0.3138
Se ×2 at 0.0000 0.0000 0.0634
Volume 61.5 Å³ per formula unit, formation energy −0.131 eV/atom

MgBe2N2
Space group P-3m1 (No. 164), 5 atoms in the conventional cell
Cell: a = 2.933 Å, c = 5.047 Å
Mg ×1 at 0.0000 0.0000 0.5000
Be ×2 at 0.6667 0.3333 0.8718
N ×2 at 0.6667 0.3333 0.2235
Volume 37.6 Å³ per formula unit, formation energy −1.233 eV/atom
Same arrangement of atoms: Cu2DyS2, Y2SO2, Gd2SeO2, CaZn2N2

Li6NBr3
Space group Ibca (No. 73), 160 atoms in the conventional cell
Cell: a = 11.336 Å, b = 11.427 Å, c = 22.418 Å
Li ×16 at 0.4342 0.3938 0.4421
Li ×16 at 0.3167 0.8559 0.1931
Li ×16 at 0.1067 0.8881 0.0359
Li ×16 at 0.8540 0.8215 0.1932
Li ×16 at 0.3874 0.9332 0.4463
Li ×16 at 0.1356 0.8586 0.2811
Br ×8 at 0.0281 0.5000 0.2500
Br ×8 at 0.5000 0.7500 0.3855
Br ×16 at 0.7688 0.5103 0.3729
Br ×8 at 0.7500 0.7309 0.5000
Br ×8 at 0.0000 0.2500 0.1366
N ×8 at 0.7500 0.2500 0.2500
N ×8 at 0.0000 0.0000 0.5000
Volume 181.5 Å³ per formula unit, formation energy −1.252 eV/atom